## Rb2UBr6 polymorphs (calculated, ±1.4 kcal/mol)

1) I4/mmm, 317.1 Å³ per formula unit, energy above the lowest 1.6 kcal/mol; a = 7.663 Å, c = 10.799 Å
   Rb (0.500, 0.000, 0.750): 12 Br at 3.83 Å
   U (0.000, 0.000, 0.000): 6 Br at 2.75 Å
   Br (0.000, 0.000, 0.255): 1 U at 2.75 Å, 4 Rb at 3.83 Å
   Br (0.746, 0.746, 0.000): 1 U at 2.76 Å, 4 Rb at 3.83 Å
2) P4/mnc, 318.2 Å³ per formula unit, energy above the lowest 0.0 kcal/mol; a = 7.505 Å, c = 11.296 Å
   Rb (0.500, 0.000, 0.750): 12 Br at 3.51–4.29 Å
   U (0.000, 0.000, 0.000): 6 Br at 2.75–2.78 Å
   Br (0.800, 0.308, 0.000): 1 U at 2.75 Å, 4 Rb at 3.51–4.29 Å
   Br (0.500, 0.500, 0.254): 1 U at 2.78 Å, 4 Rb at 3.75 Å

## Numbers of Br neighbours of U, 24 sites with Br alone

neighbours: 6, 7, 9
share: 75%, 21%, 4%

## Median bond lengths in relaxed crystals

- U–Br: neighbours 6, average length, median 2.77 Å, average length, middle 80% 2.76–2.90 Å, crystals 12, example LiUBr4
- U–Br: neighbours 7, average length, median 2.90 Å, average length, middle 80% 2.81–2.97 Å, crystals 4, example UTe4Br5

## Isostructural ULC2, L = Mn, Tc and Re, Pnma (No. 62) (±1.5 kcal/mol per atom)

- UMnC2: a 5.408 Å, b 3.227 Å, c 10.553 Å, volume per formula unit 46.0 Å³, L–C distance 2.02 Å, formation energy -24 kcal/mol
- UTcC2: a 5.578 Å, b 3.193 Å, c 10.905 Å, volume per formula unit 48.6 Å³, L–C distance 2.11 Å, formation energy -30 kcal/mol
- UReC2: a 5.591 Å, b 3.187 Å, c 10.920 Å, volume per formula unit 48.6 Å³, L–C distance 2.12 Å, formation energy -27 kcal/mol

## Relaxed crystal structures (±1.2 kcal/mol per atom)

UC4N2S2O10
Space group P1 (No. 1), 38 atoms in the conventional cell
Cell: a = 6.396 Å, b = 8.652 Å, c = 11.069 Å, α = 104.42 °, β = 90.00 °, γ = 111.65 °
U ×1 at 0.4211 0.4766 0.5531; neighbours 8 O at 1.76–2.81 Å, 1 C at 2.78 Å
U ×1 at 0.5541 0.4737 0.0531; neighbours 8 O at 1.76–2.80 Å, 1 C at 2.78 Å
C ×1 at 0.3821 0.2131 0.1735; neighbours 1 C at 1.36 Å, 1 S at 1.76 Å, 1 U at 2.78 Å
C ×1 at 0.7790 0.9969 0.1989; neighbours 1 C at 1.21 Å, 1 S at 1.74 Å
C ×1 at 0.7196 0.9990 0.6976; neighbours 1 C at 1.21 Å, 1 S at 1.74 Å
C ×1 at 0.3332 0.2165 0.6740; neighbours 1 C at 1.36 Å, 1 S at 1.76 Å, 1 U at 2.78 Å
C ×1 at 0.2148 0.0600 0.1748; neighbours 1 C at 1.36 Å, 2 S at 1.65–1.80 Å
C ×1 at 0.6172 0.0227 0.2431; neighbours 1 C at 1.21 Å, 1 S at 1.68 Å
C ×1 at 0.9071 0.0244 0.7417; neighbours 1 C at 1.21 Å, 1 S at 1.68 Å
C ×1 at 0.3474 0.0630 0.6742; neighbours 1 C at 1.36 Å, 2 S at 1.65–1.79 Å
S ×1 at 0.4233 0.1091 0.2835; neighbours 1 O at 1.45 Å, 3 C at 1.65–1.76 Å
S ×1 at 0.9424 0.9195 0.0928; neighbours 1 O at 1.48 Å, 2 C at 1.74–1.80 Å
S ×1 at 0.4790 0.9225 0.5917; neighbours 1 O at 1.48 Å, 2 C at 1.74–1.79 Å
S ×1 at 0.1870 0.1105 0.7828; neighbours 1 O at 1.45 Å, 3 C at 1.65–1.76 Å
N ×1 at 0.9357 0.3127 0.5953; neighbours 3 O at 1.22–1.27 Å
N ×1 at 0.3047 0.6386 0.9422; neighbours 3 O at 1.20–1.28 Å
N ×1 at 0.8339 0.6403 0.4409; neighbours 3 O at 1.20–1.28 Å
N ×1 at 0.8748 0.3084 0.0947; neighbours 3 O at 1.22–1.27 Å
O ×1 at 0.5796 0.5771 0.7010; neighbours 1 U at 1.76 Å
O ×1 at 0.6420 0.4211 0.9027; neighbours 1 U at 1.76 Å
O ×1 at 0.2803 0.4224 0.4026; neighbours 1 U at 1.76 Å
O ×1 at 0.4950 0.5733 0.2011; neighbours 1 U at 1.76 Å
O ×1 at 0.0775 0.4640 0.6473; neighbours 1 N at 1.27 Å, 1 U at 2.41 Å
O ×1 at 0.2173 0.4804 0.9433; neighbours 1 N at 1.28 Å, 1 U at 2.50 Å
O ×1 at 0.7641 0.4825 0.4430; neighbours 1 N at 1.28 Å, 1 U at 2.50 Å
O ×1 at 0.8840 0.4596 0.1471; neighbours 1 N at 1.27 Å, 1 U at 2.41 Å
O ×1 at 0.0080 0.2099 0.5256; neighbours 1 N at 1.25 Å, 1 U at 2.75 Å
O ×1 at 0.5109 0.7152 0.9894; neighbours 1 N at 1.28 Å, 1 U at 2.47 Å
O ×1 at 0.7044 0.7172 0.4880; neighbours 1 N at 1.28 Å, 1 U at 2.47 Å
O ×1 at 0.7002 0.2060 0.0246; neighbours 1 N at 1.25 Å, 1 U at 2.75 Å
O ×1 at 0.4184 0.1549 0.4180; neighbours 1 S at 1.45 Å, 1 U at 2.81 Å
O ×1 at 0.9076 0.7457 0.1050; neighbours 1 S at 1.48 Å, 1 U at 2.53 Å
O ×1 at 0.3393 0.7486 0.6034; neighbours 1 S at 1.48 Å, 1 U at 2.53 Å
O ×1 at 0.2363 0.1541 0.9173; neighbours 1 S at 1.45 Å, 1 U at 2.80 Å
O ×1 at 0.7372 0.2713 0.6158; neighbours 1 N at 1.22 Å
O ×1 at 0.2035 0.7106 0.9018; neighbours 1 N at 1.20 Å
O ×1 at 0.0062 0.7117 0.3996; neighbours 1 N at 1.20 Å
O ×1 at 0.0318 0.2669 0.1155; neighbours 1 N at 1.22 Å
Volume 274.2 Å³ per formula unit, formation energy -172 kcal/mol

SmAu
Space group Pm-3m (No. 221), 2 atoms in the conventional cell
Cell: a = 3.611 Å
Sm ×1 at 0.0000 0.0000 0.0000; neighbours 8 Au at 3.13 Å, 6 Sm at 3.61 Å
Au ×1 at 0.5000 0.5000 0.5000; neighbours 8 Sm at 3.13 Å
Volume 47.1 Å³ per formula unit, formation energy -36 kcal/mol

## Relaxed crystal structure (±0.04 eV per atom)

### UC3N2SO8
Space group C2/c (No. 15), 60 atoms in the conventional cell
Cell: a = 9.930 Å, b = 13.149 Å, c = 8.260 Å, β = 98.84 °
U ×4 at 0.5000 0.3189 0.2500; neighbours 6 O at 1.78–2.40 Å, 1 N at 2.53 Å
C ×8 at 0.2693 0.1942 0.0193; neighbours 2 O at 1.25 Å, 1 C at 1.54 Å
C ×4 at 0.5000 0.5996 0.2500; neighbours 1 N at 1.16 Å, 1 S at 1.65 Å
S ×4 at 0.5000 0.7248 0.2500; neighbours 1 C at 1.65 Å
N ×4 at 0.5000 0.5110 0.2500; neighbours 1 C at 1.16 Å, 1 U at 2.53 Å
N ×4 at 0.5000 0.9656 0.2500
O ×8 at 0.8068 0.8716 0.0563; neighbours 1 C at 1.25 Å, 1 U at 2.40 Å
O ×8 at 0.3734 0.1797 0.1230; neighbours 1 C at 1.25 Å, 1 U at 2.37 Å
O ×8 at 0.6006 0.3187 0.0892; neighbours 1 U at 1.78 Å
O ×8 at 0.6951 0.0993 0.0649
Volume 266.4 Å³ per formula unit, formation energy -6.21 eV per formula unit

## Relaxed crystal structures (±0.07 eV per atom)

### UH18C7N8O12
Space group P-1 (No. 2), 92 atoms in the conventional cell
Cell: a = 6.682 Å, b = 9.880 Å, c = 14.235 Å, α = 74.02 °, β = 80.54 °, γ = 74.29 °
U ×2; neighbours 7 O at 1.79–2.40 Å
H ×2; neighbours 1 N at 1.01 Å
H ×2; neighbours 1 N at 1.02 Å
H ×2; neighbours 1 N at 1.01 Å
H ×2; neighbours 1 N at 1.01 Å
H ×2; neighbours 1 N at 1.02 Å
H ×2; neighbours 1 N at 1.01 Å
H ×2; neighbours 1 N at 1.01 Å
H ×2; neighbours 1 N at 1.01 Å
H ×2; neighbours 1 N at 1.01 Å
H ×2; neighbours 1 N at 1.02 Å
H ×2; neighbours 1 N at 1.02 Å
H ×2; neighbours 1 N at 1.01 Å
H ×2; neighbours 1 N at 1.01 Å
H ×2; neighbours 1 N at 1.02 Å
H ×2; neighbours 1 N at 1.02 Å
H ×2; neighbours 1 N at 1.01 Å
H ×2; neighbours 1 O at 0.97 Å
H ×2; neighbours 1 O at 0.98 Å
C ×2; neighbours 2 O at 1.23–1.29 Å, 1 C at 1.55 Å
C ×2; neighbours 2 O at 1.23–1.27 Å, 1 C at 1.55 Å
C ×2; neighbours 2 O at 1.23–1.27 Å, 1 C at 1.54 Å
C ×2; neighbours 2 O at 1.23–1.28 Å, 1 C at 1.54 Å
C ×2; neighbours 1 O at 1.28 Å, 2 N at 1.33 Å
C ×2; neighbours 3 N at 1.32 Å
C ×2; neighbours 3 N at 1.33 Å
N ×2; neighbours 2 H at 1.01 Å, 1 C at 1.33 Å
N ×2; neighbours 2 H at 1.01 Å, 1 C at 1.33 Å
N ×2; neighbours 2 H at 1.01 Å, 1 C at 1.33 Å
N ×2; neighbours 2 H at 1.01 Å, 1 C at 1.32 Å
N ×2; neighbours 2 H at 1.01 Å, 1 C at 1.34 Å
N ×2; neighbours 2 H at 1.01 Å, 1 C at 1.34 Å
N ×2; neighbours 2 H at 1.01 Å, 1 C at 1.33 Å
N ×2; neighbours 2 H at 1.01 Å, 1 C at 1.33 Å
O ×2; neighbours 1 U at 1.79 Å
O ×2; neighbours 1 U at 1.79 Å
O ×2; neighbours 1 C at 1.29 Å, 1 U at 2.34 Å
O ×2; neighbours 1 C at 1.27 Å, 1 U at 2.40 Å
O ×2; neighbours 1 C at 1.28 Å, 1 U at 2.39 Å
O ×2; neighbours 1 C at 1.28 Å, 1 U at 2.40 Å
O ×2; neighbours 1 C at 1.27 Å, 1 U at 2.36 Å
O ×2; neighbours 1 C at 1.23 Å
O ×2; neighbours 1 C at 1.23 Å
O ×2; neighbours 1 C at 1.23 Å
O ×2; neighbours 1 C at 1.23 Å
O ×2; neighbours 2 H at 0.97 Å
Volume 432.8 Å³ per formula unit, formation energy -41.20 eV per formula unit

---

### UH16C4N2O6
Space group P2_1/c (No. 14), 58 atoms in the conventional cell
Cell: a = 7.523 Å, b = 7.037 Å, c = 9.690 Å, β = 102.10 °
U ×2; neighbours 6 O at 1.82–2.47 Å, 2 N at 2.44 Å
H ×4; neighbours 1 O at 0.97 Å
H ×4; neighbours 1 O at 0.99 Å
H ×4; neighbours 1 C at 1.09 Å
H ×4; neighbours 1 C at 1.09 Å
H ×4; neighbours 1 C at 1.08 Å
H ×4; neighbours 1 C at 1.09 Å
H ×4; neighbours 1 C at 1.09 Å
H ×4; neighbours 1 C at 1.09 Å
C ×4; neighbours 3 H at 1.08 Å, 1 N at 1.46 Å
C ×4; neighbours 3 H at 1.09 Å, 1 N at 1.46 Å
N ×4; neighbours 1 O at 1.40 Å, 2 C at 1.46 Å, 1 U at 2.44 Å
O ×4; neighbours 1 U at 1.82 Å
O ×4; neighbours 2 H at 0.97–0.99 Å, 1 U at 2.47 Å
O ×4; neighbours 1 N at 1.40 Å, 1 U at 2.30 Å
Volume 250.8 Å³ per formula unit, formation energy -21.53 eV per formula unit

---

### UH17C10N3O10
Space group P-3 (No. 147), 246 atoms in the conventional cell
Cell: a = 22.704 Å, c = 6.440 Å
U ×6; neighbours 6 O at 1.79–2.36 Å, 1 N at 2.59 Å
H ×6; neighbours 1 N at 1.03 Å
H ×6; neighbours 1 N at 1.03 Å
H ×6; neighbours 1 N at 1.02 Å
H ×6; neighbours 1 N at 1.02 Å
H ×6; neighbours 1 N at 1.03 Å
H ×6; neighbours 1 C at 1.09 Å
H ×6; neighbours 1 C at 1.09 Å
H ×6; neighbours 1 C at 1.09 Å
H ×6; neighbours 1 C at 1.09 Å
H ×6; neighbours 1 C at 1.09 Å
H ×6; neighbours 1 C at 1.09 Å
H ×6; neighbours 1 C at 1.09 Å
H ×6; neighbours 1 C at 1.09 Å
H ×6; neighbours 1 C at 1.09 Å
H ×6; neighbours 1 C at 1.09 Å
H ×6; neighbours 1 C at 1.09 Å
H ×6; neighbours 1 C at 1.09 Å
C ×6; neighbours 2 H at 1.09 Å, 1 N at 1.48 Å, 1 C at 1.52 Å
C ×6; neighbours 2 H at 1.09 Å, 1 N at 1.48 Å, 1 C at 1.52 Å
C ×6; neighbours 2 O at 1.23–1.28 Å, 1 C at 1.52 Å
C ×6; neighbours 2 O at 1.23–1.29 Å, 1 C at 1.52 Å
C ×6; neighbours 2 O at 1.23–1.28 Å, 1 C at 1.52 Å
C ×6; neighbours 2 H at 1.09 Å, 1 N at 1.47 Å, 1 C at 1.52 Å
C ×6; neighbours 2 O at 1.23–1.29 Å, 1 C at 1.52 Å
C ×6; neighbours 2 H at 1.09 Å, 1 N at 1.46 Å, 1 C at 1.52 Å
C ×6; neighbours 2 H at 1.09 Å, 1 N at 1.49 Å, 1 C at 1.51 Å
C ×6; neighbours 2 H at 1.09 Å, 1 N at 1.48 Å, 1 C at 1.51 Å
N ×6; neighbours 2 H at 1.03 Å, 2 C at 1.48 Å
N ×6; neighbours 1 H at 1.02 Å, 2 C at 1.46 Å, 1 U at 2.59 Å
N ×6; neighbours 2 H at 1.02 Å, 2 C at 1.48 Å
O ×6; neighbours 1 C at 1.23 Å
O ×6; neighbours 1 U at 1.80 Å
O ×6; neighbours 1 C at 1.29 Å, 1 U at 2.36 Å
O ×6; neighbours 1 U at 1.79 Å
O ×6; neighbours 1 C at 1.28 Å, 1 U at 2.35 Å
O ×6; neighbours 1 C at 1.29 Å, 1 U at 2.36 Å
O ×6; neighbours 1 C at 1.28 Å, 1 U at 2.32 Å
O ×6; neighbours 1 C at 1.23 Å
O ×6; neighbours 1 C at 1.23 Å
O ×6; neighbours 1 C at 1.23 Å
Volume 479.2 Å³ per formula unit, formation energy -32.73 eV per formula unit

---

### UH18C4N10O13
Space group P2_1/c (No. 14), 184 atoms in the conventional cell
Cell: a = 9.946 Å, b = 14.455 Å, c = 12.915 Å, β = 98.94 °
U ×4; neighbours 7 O at 1.78–2.46 Å
H ×4; neighbours 1 N at 1.01 Å
H ×4; neighbours 1 N at 1.01 Å
H ×4; neighbours 1 N at 1.01 Å
H ×4; neighbours 1 N at 1.01 Å
H ×4; neighbours 1 N at 1.01 Å
H ×4; neighbours 1 N at 1.01 Å
H ×4; neighbours 1 N at 1.01 Å
H ×4; neighbours 1 N at 1.01 Å
H ×4; neighbours 1 N at 1.01 Å
H ×4; neighbours 1 N at 1.01 Å
H ×4; neighbours 1 N at 1.01 Å
H ×4; neighbours 1 N at 1.01 Å
H ×4; neighbours 1 N at 1.01 Å
H ×4; neighbours 1 N at 1.01 Å
H ×4; neighbours 1 N at 1.02 Å
H ×4; neighbours 1 N at 1.01 Å
H ×4; neighbours 1 O at 0.98 Å
H ×4; neighbours 1 O at 0.97 Å
C ×4; neighbours 1 O at 1.28 Å, 2 N at 1.33 Å
C ×4; neighbours 1 O at 1.27 Å, 2 N at 1.33 Å
C ×4; neighbours 1 O at 1.27 Å, 2 N at 1.33 Å
C ×4; neighbours 1 O at 1.27 Å, 2 N at 1.33 Å
N ×4; neighbours 2 H at 1.01 Å, 1 C at 1.33 Å
N ×4; neighbours 2 H at 1.01 Å, 1 C at 1.33 Å
N ×4; neighbours 2 H at 1.01 Å, 1 C at 1.33 Å
N ×4; neighbours 2 H at 1.01 Å, 1 C at 1.33 Å
N ×4; neighbours 2 H at 1.01 Å, 1 C at 1.33 Å
N ×4; neighbours 2 H at 1.01 Å, 1 C at 1.34 Å
N ×4; neighbours 2 H at 1.01 Å, 1 C at 1.34 Å
N ×4; neighbours 2 H at 1.01 Å, 1 C at 1.33 Å
N ×4; neighbours 3 O at 1.24–1.26 Å
N ×4; neighbours 3 O at 1.24–1.27 Å
O ×4; neighbours 1 U at 1.78 Å
O ×4; neighbours 1 U at 1.79 Å
O ×4; neighbours 1 C at 1.28 Å, 1 U at 2.36 Å
O ×4; neighbours 1 C at 1.27 Å, 1 U at 2.37 Å
O ×4; neighbours 1 C at 1.27 Å, 1 U at 2.34 Å
O ×4; neighbours 1 C at 1.27 Å, 1 U at 2.34 Å
O ×4; neighbours 2 H at 0.97 Å, 1 U at 2.46 Å
O ×4; neighbours 1 N at 1.24 Å
O ×4; neighbours 1 N at 1.25 Å
O ×4; neighbours 1 N at 1.26 Å
O ×4; neighbours 1 N at 1.24 Å
O ×4; neighbours 1 N at 1.24 Å
O ×4; neighbours 1 N at 1.27 Å
Volume 458.6 Å³ per formula unit, formation energy -35.47 eV per formula unit

## UC3N2SO8 polymorphs (±10 kJ/mol)

a) C2/c, 266.4 Å³ per formula unit, energy above the lowest 483.6 kJ/mol; a = 9.930 Å, b = 13.149 Å, c = 8.260 Å, β = 98.8 °
   U: 6 O at 1.78–2.40 Å, 1 N at 2.53 Å
   C: 0 to 2 O at 1.25 Å, 0 to 1 C at 1.54 Å, 0 to 1 N at 1.16 Å, 0 to 1 S at 1.65 Å
   S: 1 C at 1.65 Å
   N: 0 to 1 C at 1.16 Å, 0 to 1 U at 2.53 Å
   O: 0 to 1 C at 1.25 Å, 0 to 1 U at 1.78–2.40 Å

b) P1, 289.0 Å³ per formula unit, energy above the lowest 0.0 kJ/mol; a = 7.276 Å, b = 8.142 Å, c = 11.275 Å, α = 73.2 °, β = 82.8 °, γ = 64.7 °
   U: 6 O at 1.77–2.40 Å, 1 N at 2.55 Å
   C: 0 to 2 O at 1.25 Å, 0 to 1 C at 1.53 Å, 0 to 1 N at 1.17 Å, 0 to 1 S at 1.64 Å
   S: 1 C at 1.64 Å
   N: 0 to 1 C at 1.17 Å, 0 to 1 U at 2.55 Å
   O: 0 to 1 U at 1.77–2.40 Å, 0 to 1 O at 1.21 Å, 0 to 1 C at 1.25 Å